# Crystal structure (computed, from a machine-learned potential, ±0.7 kcal/mol per atom)

### Co7Re17O48
Space group P1 (No. 1), 72 atoms in the conventional cell
Cell: a = 5.691 Å, b = 7.209 Å, c = 20.365 Å, α = 86.79 °, β = 82.01 °, γ = 66.84 °
Co: neighbours 6 O at 1.89–2.17 Å, 0 to 1 Re at 2.71 Å
Re: neighbours 6 O at 1.82–2.08 Å, 0 to 1 Co at 2.71 Å, 0 to 1 Re at 2.50–2.58 Å
O: neighbours 1 to 3 Re at 1.82–2.08 Å, 0 to 2 Co at 1.89–2.17 Å
Volume 760.7 Å³ per formula unit, formation energy -2458 kcal/mol

* * *

### SrEuYCrO6
Space group F-43m (No. 216), 40 atoms in the conventional cell
Cell: a = 8.026 Å
Sr ×4 at 0.7500 0.7500 0.7500
Eu ×4 at 0.7500 0.7500 0.2500
Y ×4 at 0.0000 0.5000 0.5000
Cr ×4 at 0.0000 0.0000 0.5000
O ×24 at 0.7673 0.0000 0.5000
Volume 129.2 Å³ per formula unit, formation energy -674 kcal/mol